## Relaxed crystal structures (computed, ±5 kJ/mol per atom)

### Ho3NiGa
Space group I4/mcm (No. 140), 140 atoms in the conventional cell
Cell: a = 11.393 Å, c = 24.344 Å
Ho ×32 at 0.5756 0.7019 0.4228; neighbours 3 Ni at 2.83–3.33 Å, 3 Ga at 2.96–3.21 Å, 9 Ho at 3.38–3.76 Å
Ho ×32 at 0.7103 0.5807 0.3051; neighbours 3 Ni at 2.69–2.90 Å, 3 Ga at 3.04–3.40 Å, 10 Ho at 3.25–4.78 Å
Ho ×8 at 0.1575 0.6575 0.0000; neighbours 2 Ni at 2.69 Å, 3 Ga at 3.00–3.92 Å, 10 Ho at 3.61–3.66 Å
Ho ×8 at 0.0000 0.5000 0.3915; neighbours 2 Ni at 3.00 Å, 4 Ga at 3.09–3.15 Å, 11 Ho at 3.44–4.02 Å
Ho ×4 at 0.0000 0.5000 0.2500; neighbours 4 Ga at 3.00 Å, 10 Ho at 3.44–3.68 Å
Ga ×16 at 0.1582 0.6582 0.3151; neighbours 10 Ho at 3.00–3.40 Å
Ga ×8 at 0.0990 0.5990 0.5000; neighbours 9 Ho at 2.96–3.92 Å
Ga ×4 at 0.5000 0.5000 0.5000; neighbours 8 Ho at 3.09 Å
Ni ×16 at 0.6860 0.1860 0.3912; neighbours 8 Ho at 2.69–3.33 Å
Ni ×8 at 0.5000 0.5000 0.3571; neighbours 1 Ni at 2.61 Å, 8 Ho at 2.86–2.93 Å
Ni ×4 at 0.5000 0.5000 0.2500; neighbours 2 Ni at 2.61 Å, 8 Ho at 2.90 Å
Volume 112.9 Å³ per formula unit, formation energy −239 kJ/mol

---

### HoNiGa
Space group Pnma (No. 62), 12 atoms in the conventional cell
Cell: a = 6.748 Å, b = 4.245 Å, c = 7.300 Å
Ho ×4 at 0.5193 0.7500 0.1935; neighbours 6 Ni at 2.80–3.36 Å, 6 Ga at 2.97–3.10 Å, 6 Ho at 3.47–4.24 Å
Ga ×4 at 0.3288 0.2500 0.4249; neighbours 4 Ni at 2.49–2.61 Å, 6 Ho at 2.97–3.10 Å
Ni ×4 at 0.2861 0.7500 0.6001; neighbours 4 Ga at 2.49–2.61 Å, 6 Ho at 2.80–3.36 Å
Volume 52.3 Å³ per formula unit, formation energy −205 kJ/mol